# Au3Si polymorphs (calculated, from a machine-learned potential, ±0.6 kcal/mol)

A) P6_3, 68.6 Å³ per formula unit, energy above the lowest 0.0 kcal/mol
   Si: 6 Au at 2.45–2.59 Å
   Au: 2 Si at 2.45–2.59 Å, 8 Au at 2.78–3.09 Å

B) Fm-3m, 66.2 Å³ per formula unit, energy above the lowest 10.4 kcal/mol
   Si: 8 Au at 2.78 Å
   Au: 10 Au at 2.78–3.21 Å, 4 Si at 2.78 Å
   Au: 8 Au at 2.78 Å